Crystal structure (calculated, from a machine-learned potential, ±0.7 kcal/mol per atom)

### K2AgInCl6
Space group Fm-3m (No. 225), 40 atoms in the conventional cell
Cell: a = 10.270 Å
K ×8 at 0.7500 0.2500 0.2500
In ×4 at 0.0000 0.5000 0.5000
Ag ×4 at 0.0000 0.5000 0.0000
Cl ×24 at 0.7419 0.5000 0.0000
Volume 270.8 Å³ per formula unit, formation energy -365 kcal/mol

Crystal structures (±0.07 eV per atom)

### HoPaTc2
Space group Fm-3m (No. 225), 16 atoms in the conventional cell
Cell: a = 6.787 Å
Ho ×4 at 0.0000 0.5000 0.0000; neighbours 8 Tc at 2.94 Å, 6 Pa at 3.39 Å, 12 Ho at 4.80 Å
Pa ×4 at 0.0000 0.0000 0.0000; neighbours 8 Tc at 2.94 Å, 6 Ho at 3.39 Å, 12 Pa at 4.80 Å
Tc ×8 at 0.2500 0.7500 0.7500; neighbours 4 Ho at 2.94 Å, 4 Pa at 2.94 Å, 6 Tc at 3.39 Å
Volume 78.1 Å³ per formula unit, formation energy -0.72 eV per formula unit

---

### NiNb3Se6
Space group P6_322 (No. 182), 20 atoms in the conventional cell
Cell: a = 5.979 Å, c = 12.393 Å
Nb ×2 at 0.0000 0.0000 0.0000; neighbours 6 Se at 2.59 Å
Nb ×4 at 0.6667 0.3333 0.4997; neighbours 6 Se at 2.58–2.62 Å
Ni ×2 at 0.6667 0.3333 0.7500; neighbours 6 Se at 2.48 Å
Se ×12 at 0.3281 0.9944 0.8657; neighbours 1 Ni at 2.48 Å, 3 Nb at 2.58–2.62 Å
Volume 191.8 Å³ per formula unit, formation energy -9.31 eV per formula unit
Same arrangement of atoms: Ta3VS6, NiNb3S6, RhNb3Se6, CoTi3S6